## Crystal structure (calculated, machine-learned potential, ±5 kJ/mol per atom)

### HoOs2
Space group P6_3/mmc (No. 194), 12 atoms in the conventional cell
Cell: a = 5.277 Å, c = 8.742 Å
Ho ×4 at 0.3333 0.6667 0.4344; neighbours 12 Os at 3.09–3.13 Å, 4 Ho at 3.22–3.26 Å
Os ×2 at 0.0000 0.0000 0.5000; neighbours 6 Os at 2.69 Å, 6 Ho at 3.10 Å
Os ×6 at 0.8284 0.1716 0.2500; neighbours 6 Os at 2.56–2.72 Å, 6 Ho at 3.09–3.13 Å
Volume 52.7 Å³ per formula unit, formation energy -91 kJ/mol